KTiCl3 polymorphs (computed, from a machine-learned potential, ±3 kJ/mol)

A) P6_3, 128.1 Å³ per formula unit, energy above the lowest 0.0 kJ/mol; a = 11.975 Å, c = 6.188 Å
   K: 8 Cl at 3.14–3.87 Å
   Ti: 6 Cl at 2.52 Å
   Cl: 2 Ti at 2.52 Å, 2 to 3 K at 3.14–3.87 Å

B) P3, 127.7 Å³ per formula unit, energy above the lowest 0.0 kJ/mol; a = 11.951 Å, c = 6.196 Å
   K: 8 Cl at 3.14–3.87 Å
   Ti: 6 Cl at 2.52 Å
   Cl: 2 Ti at 2.52 Å, 2 to 3 K at 3.14–3.87 Å